## Crystal structures (calculated, ±0.05 eV per atom)

### Ni2P2Se3S3
Space group P1 (No. 1), 10 atoms in the conventional cell
Cell: a = 5.936 Å, b = 5.969 Å, c = 6.746 Å, α = 81.32 °, β = 73.13 °, γ = 60.56 °
Ni ×1 at 0.3321 0.3312 0.0042; neighbours 3 S at 2.47 Å, 3 Se at 2.54–2.56 Å
Ni ×1 at 0.6652 0.6730 0.0054; neighbours 3 S at 2.45–2.46 Å, 3 Se at 2.55–2.57 Å
P ×1 at 0.9552 0.9885 0.1661; neighbours 2 S at 2.04 Å, 1 P at 2.16 Å, 1 Se at 2.19 Å
P ×1 at 0.0448 0.0023 0.8312; neighbours 1 S at 2.04 Å, 1 P at 2.16 Å, 2 Se at 2.19 Å
Se ×1 at 0.5750 0.3403 0.2547; neighbours 1 P at 2.19 Å, 2 Ni at 2.54–2.56 Å
Se ×1 at 0.0769 0.3560 0.7502; neighbours 1 P at 2.19 Å, 2 Ni at 2.54 Å
Se ×1 at 0.4301 0.6541 0.7483; neighbours 1 P at 2.19 Å, 2 Ni at 2.56 Å
S ×1 at 0.2647 0.9947 0.2349; neighbours 1 P at 2.04 Å, 2 Ni at 2.45–2.47 Å
S ×1 at 0.7281 0.0032 0.7693; neighbours 1 P at 2.04 Å, 2 Ni at 2.45–2.47 Å
S ×1 at 0.9279 0.6567 0.2358; neighbours 1 P at 2.04 Å, 2 Ni at 2.46 Å
Volume 199.2 Å³ per formula unit, formation energy -3.46 eV per formula unit

---

### ScNiP
Space group F-43m (No. 216), 12 atoms in the conventional cell
Cell: a = 5.650 Å
Sc ×4 at 0.7500 0.7500 0.2500; neighbours 4 Ni at 2.45 Å, 6 P at 2.83 Å, 12 Sc at 4.00 Å
Ni ×4 at 0.0000 0.0000 0.0000; neighbours 4 P at 2.45 Å, 4 Sc at 2.45 Å
P ×4 at 0.2500 0.2500 0.7500; neighbours 4 Ni at 2.45 Å, 6 Sc at 2.83 Å
Volume 45.1 Å³ per formula unit, formation energy -3.30 eV per formula unit
Same arrangement of atoms: ZrCoBi, UPtSn, DyAuPb, ErPdBi

## Crystal structures (±5 kJ/mol per atom)

### SmNi2P2
Space group I4/mmm (No. 139), 10 atoms in the conventional cell
Cell: a = 3.901 Å, c = 9.371 Å
Sm ×2 at 0.0000 0.0000 0.0000
Ni ×4 at 0.0000 0.5000 0.7500
P ×4 at 0.5000 0.5000 0.8758
Volume 71.3 Å³ per formula unit, formation energy -527 kJ/mol
Same arrangement of atoms: ThRh2Si2, DyRu2P2, NpRu2Si2, HoNi2Ge2

### SmNiP
Space group P6_3/mmc (No. 194), 12 atoms in the conventional cell
Cell: a = 3.940 Å, c = 15.556 Å
Sm ×2 at 0.0000 0.0000 0.0000
Sm ×2 at 0.0000 0.0000 0.7500
Ni ×4 at 0.6667 0.3333 0.8731
P ×4 at 0.6667 0.3333 0.3767
Volume 52.3 Å³ per formula unit, formation energy -373 kJ/mol
Same arrangement of atoms: LaNiP, LuNiP, DyNiP, TbNiP

### Sm15Ni28P21
Space group P6_3/m (No. 176), 128 atoms in the conventional cell
Cell: a = 24.086 Å, c = 3.859 Å
Sm ×6 at 0.3841 0.1435 0.2500
Sm ×6 at 0.5321 0.1176 0.2500
Sm ×6 at 0.4113 0.3195 0.2500
Sm ×6 at 0.5594 0.2928 0.2500
Sm ×6 at 0.2360 0.1701 0.2500
Ni ×6 at 0.3889 0.0196 0.2500
Ni ×6 at 0.3073 0.4920 0.2500
Ni ×6 at 0.0060 0.5433 0.2500
Ni ×2 at 0.3333 0.6667 0.2500
Ni ×6 at 0.0822 0.0554 0.2500
Ni ×6 at 0.2828 0.3143 0.2500
Ni ×6 at 0.1098 0.1694 0.2500
Ni ×6 at 0.1589 0.5186 0.2500
Ni ×6 at 0.2391 0.0449 0.2500
Ni ×6 at 0.1335 0.3441 0.2500
P ×6 at 0.0031 0.1314 0.2500
P ×6 at 0.1738 0.2782 0.2500
P ×6 at 0.1999 0.4519 0.2500
P ×6 at 0.0530 0.4788 0.2500
P ×6 at 0.3470 0.4256 0.2500
P ×6 at 0.2259 0.6261 0.2500
P ×6 at 0.0275 0.3047 0.2500
Volume 969.3 Å³ per formula unit, formation energy -6889 kJ/mol

### Sm8Ni18P11
Space group P-6m2 (No. 187), 74 atoms in the conventional cell
Cell: a = 18.104 Å, c = 3.839 Å
Sm ×3 at 0.4761 0.5239 0.0000
Sm ×3 at 0.2603 0.7397 0.0000
Sm ×3 at 0.7797 0.2203 0.5000
Sm ×6 at 0.0011 0.2177 0.5000
Sm ×1 at 0.0000 0.0000 0.5000
Ni ×3 at 0.7105 0.2895 0.0000
Ni ×6 at 0.0763 0.3700 0.0000
Ni ×6 at 0.4002 0.0296 0.5000
Ni ×3 at 0.1846 0.8154 0.5000
Ni ×3 at 0.4055 0.5945 0.5000
Ni ×3 at 0.0729 0.9271 0.0000
Ni ×6 at 0.4989 0.1305 0.0000
Ni ×3 at 0.6151 0.3849 0.5000
Ni ×3 at 0.8553 0.1447 0.0000
P ×1 at 0.3333 0.6667 0.5000
P ×3 at 0.1446 0.8554 0.0000
P ×6 at 0.1187 0.4509 0.5000
P ×3 at 0.5462 0.4538 0.5000
P ×6 at 0.3579 0.0712 0.0000
P ×3 at 0.9279 0.0721 0.0000
Volume 544.9 Å³ per formula unit, formation energy -3655 kJ/mol
Same arrangement of atoms: Pr8Ni18P11, Tb8Ni18P11

### Sm25Ni49P33
Space group P-6m2 (No. 187), 107 atoms in the conventional cell
Cell: a = 22.006 Å, c = 3.854 Å
Sm ×3 at 0.2404 0.7596 0.0000
Sm ×6 at 0.7033 0.7617 0.0000
Sm ×3 at 0.4901 0.9801 0.5000
Sm ×6 at 0.4872 0.1551 0.5000
Sm ×1 at 0.6667 0.3333 0.5000
Sm ×3 at 0.8803 0.1197 0.0000
Sm ×3 at 0.0593 0.9407 0.0000
Ni ×3 at 0.8182 0.1818 0.5000
Ni ×3 at 0.2487 0.6244 0.0000
Ni ×6 at 0.8214 0.8207 0.5000
Ni ×6 at 0.9964 0.3600 0.5000
Ni ×6 at 0.3622 0.5288 0.5000
Ni ×6 at 0.3640 0.9163 0.0000
Ni ×3 at 0.4053 0.7027 0.5000
Ni ×3 at 0.5470 0.2735 0.0000
Ni ×6 at 0.3627 0.0930 0.0000
Ni ×3 at 0.6434 0.8217 0.5000
Ni ×3 at 0.9038 0.4519 0.0000
Ni ×1 at 0.0000 0.0000 0.5000
P ×6 at 0.9616 0.3915 0.0000
P ×3 at 0.9404 0.0596 0.5000
P ×3 at 0.7853 0.5706 0.0000
P ×6 at 0.2951 0.4128 0.5000
P ×3 at 0.6075 0.2150 0.0000
P ×6 at 0.7625 0.0595 0.5000
P ×3 at 0.1354 0.5677 0.0000
P ×3 at 0.1185 0.8815 0.5000
Volume 1616.4 Å³ per formula unit, formation energy -11131 kJ/mol

### Sm3Ni7P5
Space group Pm (No. 6), 60 atoms in the conventional cell
Cell: a = 16.379 Å, b = 3.825 Å, c = 16.391 Å, β = 119.91 °
Sm ×1 at 0.6458 0.0000 0.8792
Sm ×1 at 0.2343 0.0000 0.3549
Sm ×1 at 0.1212 0.0000 0.7642
Sm ×1 at 0.3546 0.5000 0.1217
Sm ×1 at 0.7664 0.5000 0.6466
Sm ×1 at 0.8798 0.5000 0.2326
Sm ×1 at 0.4410 0.0000 0.6171
Sm ×1 at 0.1765 0.0000 0.5593
Sm ×1 at 0.3833 0.0000 0.8239
Sm ×1 at 0.5596 0.5000 0.3835
Sm ×1 at 0.8237 0.5000 0.4399
Sm ×1 at 0.6165 0.5000 0.1757
Ni ×1 at 0.5641 0.0000 0.0131
Ni ×1 at 0.4494 0.0000 0.4363
Ni ×1 at 0.9862 0.0000 0.5512
Ni ×1 at 0.4345 0.5000 0.9866
Ni ×1 at 0.5524 0.5000 0.5658
Ni ×1 at 0.0135 0.5000 0.4467
Ni ×1 at 0.8267 0.0000 0.0664
Ni ×1 at 0.2403 0.0000 0.1742
Ni ×1 at 0.9263 0.0000 0.7508
Ni ×1 at 0.1749 0.5000 0.9258
Ni ×1 at 0.7516 0.5000 0.8239
Ni ×1 at 0.0740 0.5000 0.2502
Ni ×1 at 0.7726 0.0000 0.2820
Ni ×1 at 0.5095 0.0000 0.2271
Ni ×1 at 0.7167 0.0000 0.4891
Ni ×1 at 0.2271 0.5000 0.7162
Ni ×1 at 0.4901 0.5000 0.7733
Ni ×1 at 0.2837 0.5000 0.5107
Ni ×1 at 0.6579 0.0000 0.6991
Ni ×1 at 0.0410 0.0000 0.3420
Ni ×1 at 0.3020 0.0000 0.9596
Ni ×1 at 0.3453 0.5000 0.3034
Ni ×1 at 0.9588 0.5000 0.6557
Ni ×1 at 0.6974 0.5000 0.0419
Ni ×1 at 0.0553 0.0000 0.9141
Ni ×1 at 0.1423 0.5000 0.0559
Ni ×1 at 0.9149 0.5000 0.8584
Ni ×1 at 0.9416 0.5000 0.0910
P ×1 at 0.6663 0.0000 0.3327
P ×1 at 0.3338 0.5000 0.6668
P ×1 at 0.9267 0.0000 0.3885
P ×1 at 0.4620 0.0000 0.0731
P ×1 at 0.6114 0.0000 0.5382
P ×1 at 0.0728 0.5000 0.6093
P ×1 at 0.5380 0.5000 0.9273
P ×1 at 0.3898 0.5000 0.4626
P ×1 at 0.9841 0.0000 0.1808
P ×1 at 0.2026 0.0000 0.0216
P ×1 at 0.8198 0.0000 0.8036
P ×1 at 0.0209 0.5000 0.8163
P ×1 at 0.7954 0.5000 0.9783
P ×1 at 0.1837 0.5000 0.2051
P ×1 at 0.7228 0.0000 0.1273
P ×1 at 0.4052 0.0000 0.2779
P ×1 at 0.8708 0.0000 0.5932
P ×1 at 0.2775 0.5000 0.8709
P ×1 at 0.5938 0.5000 0.7224
P ×1 at 0.1295 0.5000 0.4069
Volume 222.5 Å³ per formula unit, formation energy -1480 kJ/mol